Crystal structures (calculated, ±0.04 eV/atom)

Tl2PSe3
Space group P2_1/c (No. 14), 48 atoms in the conventional cell
Cell: a = 12.064 Å, b = 9.007 Å, c = 12.266 Å, β = 98.99 °
Tl ×4 at 0.5282 0.8555 0.8154; neighbours 7 Se at 3.03–3.73 Å
Tl ×4 at 0.7989 0.6793 0.2483; neighbours 7 Se at 3.23–3.71 Å
Tl ×4 at 0.0951 0.6069 0.9305; neighbours 7 Se at 3.12–3.71 Å
Tl ×4 at 0.2971 0.5382 0.4466; neighbours 6 Se at 3.13–3.41 Å
P ×4 at 0.0052 0.4272 0.4265; neighbours 3 Se at 2.18 Å, 1 P at 2.25 Å
P ×4 at 0.4328 0.5782 0.0180; neighbours 3 Se at 2.17–2.20 Å, 1 P at 2.24 Å
Se ×4 at 0.0571 0.5707 0.2987; neighbours 1 P at 2.20 Å, 4 Tl at 3.18–3.50 Å
Se ×4 at 0.3364 0.4741 0.1326; neighbours 1 P at 2.17 Å, 4 Tl at 3.33–3.71 Å
Se ×4 at 0.1617 0.8324 0.1231; neighbours 1 P at 2.18 Å, 3 Tl at 3.12–3.50 Å
Se ×4 at 0.6634 0.1244 0.6460; neighbours 1 P at 2.20 Å, 5 Tl at 3.20–3.73 Å
Se ×4 at 0.8663 0.7629 0.0107; neighbours 1 P at 2.19 Å, 5 Tl at 3.23–3.42 Å
Se ×4 at 0.5218 0.7231 0.5877; neighbours 1 P at 2.19 Å, 6 Tl at 3.03–3.71 Å
Volume 164.6 Å³ per formula unit, formation energy −0.328 eV/atom

Tl3PSe4
Space group Pnma (No. 62), 32 atoms in the conventional cell
Cell: a = 9.027 Å, b = 10.951 Å, c = 9.253 Å
Tl ×8 at 0.9390 0.5482 0.1946; neighbours 7 Se at 3.15–3.53 Å
Tl ×4 at 0.3912 0.2500 0.1150; neighbours 5 Se at 3.10–3.49 Å
P ×4 at 0.2821 0.2500 0.5283; neighbours 4 Se at 2.20–2.22 Å
Se ×8 at 0.8414 0.5852 0.5357; neighbours 1 P at 2.20 Å, 4 Tl at 3.10–3.51 Å
Se ×4 at 0.6943 0.7500 0.2326; neighbours 1 P at 2.22 Å, 5 Tl at 3.15–3.31 Å
Se ×4 at 0.9927 0.7500 0.9343; neighbours 1 P at 2.21 Å, 6 Tl at 3.14–3.53 Å
Volume 228.7 Å³ per formula unit, formation energy −0.333 eV/atom

TlYP2Se6
Space group P2_1 (No. 4), 20 atoms in the conventional cell
Cell: a = 6.715 Å, b = 7.488 Å, c = 10.135 Å, β = 91.31 °
Y ×2 at 0.7155 0.5000 0.0020; neighbours 8 Se at 2.94–3.07 Å
Tl ×2 at 0.1837 0.2195 0.4933; neighbours 9 Se at 3.21–3.78 Å
P ×2 at 0.8148 0.0083 0.1775; neighbours 3 Se at 2.16–2.21 Å, 1 P at 2.23 Å
P ×2 at 0.6894 0.2286 0.2977; neighbours 3 Se at 2.13–2.22 Å, 1 P at 2.23 Å
Se ×2 at 0.5756 0.8069 0.1722; neighbours 1 P at 2.20 Å, 2 Y at 2.98–3.04 Å, 1 Tl at 3.78 Å
Se ×2 at 0.4282 0.3102 0.1735; neighbours 1 P at 2.22 Å, 2 Y at 2.99–3.07 Å, 1 Tl at 3.73 Å
Se ×2 at 0.8695 0.1331 0.9837; neighbours 1 P at 2.21 Å, 2 Y at 2.94–2.96 Å
Se ×2 at 0.9041 0.4404 0.2691; neighbours 1 P at 2.17 Å, 1 Y at 3.00 Å, 2 Tl at 3.25–3.35 Å
Se ×2 at 0.9048 0.4135 0.7396; neighbours 1 P at 2.16 Å, 1 Y at 3.04 Å, 2 Tl at 3.33–3.47 Å
Se ×2 at 0.6523 0.1336 0.4939; neighbours 1 P at 2.13 Å, 3 Tl at 3.21–3.63 Å
Volume 254.7 Å³ per formula unit, formation energy −0.747 eV/atom

U3P2Se
Space group Immm (No. 71), 12 atoms in the conventional cell
Cell: a = 3.987 Å, b = 5.658 Å, c = 12.042 Å
U ×2 at 0.0000 0.0000 0.5000; neighbours 4 P at 2.80 Å, 2 Se at 2.83 Å
U ×4 at 0.5000 0.5000 0.6753; neighbours 4 P at 2.78–2.83 Å, 2 Se at 2.90 Å
P ×4 at 0.5000 0.0000 0.6635; neighbours 6 U at 2.78–2.83 Å
Se ×2 at 0.5000 0.0000 0.0000; neighbours 6 U at 2.83–2.90 Å
Volume 135.8 Å³ per formula unit, formation energy −1.405 eV/atom


Crystal structures (±0.05 eV per atom)

U2PSe2
Space group P4/mmm (No. 123), 5 atoms in the conventional cell
Cell: a = 2.721 Å, c = 14.910 Å
U ×2; neighbours 1 P at 2.70 Å, 1 Se at 2.89 Å
P ×1; neighbours 2 U at 2.70 Å
Se ×2; neighbours 4 Se at 2.72 Å, 1 U at 2.89 Å
Volume 110.4 Å³ per formula unit, formation energy 1.04 eV per formula unit

SiP2
Space group Pbam (No. 55), 24 atoms in the conventional cell
Cell: a = 9.794 Å, b = 14.288 Å, c = 3.433 Å
Si ×4; neighbours 4 P at 2.24–2.27 Å
Si ×4; neighbours 4 P at 2.25–2.32 Å
P ×4; neighbours 3 Si at 2.24 Å
P ×4; neighbours 2 P at 2.26 Å, 1 Si at 2.27 Å
P ×4; neighbours 2 P at 2.26 Å, 1 Si at 2.32 Å
P ×4; neighbours 3 Si at 2.24–2.26 Å
Volume 60.1 Å³ per formula unit, formation energy -0.44 eV per formula unit

Si3P
Space group Fm-3m (No. 225), 16 atoms in the conventional cell
Cell: a = 6.128 Å
Si ×8; neighbours 4 Si at 2.65 Å
Si ×4; neighbours 8 Si at 2.65 Å
P ×4
Volume 57.5 Å³ per formula unit, formation energy 2.58 eV per formula unit

Sr4SiP4
Space group P-43n (No. 218), 72 atoms in the conventional cell
Cell: a = 12.363 Å
Sr ×8; neighbours 6 P at 3.11–3.19 Å, 1 Si at 3.12 Å, 9 Sr at 3.94–4.35 Å
Sr ×24; neighbours 6 P at 3.08–3.20 Å, 1 Si at 3.11 Å, 9 Sr at 3.94–4.35 Å
Si ×6; neighbours 4 P at 2.28 Å, 4 Sr at 3.11 Å
Si ×2; neighbours 4 P at 2.27 Å, 4 Sr at 3.12 Å
P ×24; neighbours 1 Si at 2.28 Å, 6 Sr at 3.08–3.20 Å
P ×8; neighbours 1 Si at 2.27 Å, 6 Sr at 3.09–3.19 Å
Volume 236.2 Å³ per formula unit, formation energy -10.67 eV per formula unit